# Crystal structures (computed, machine-learned potential, ±0.05 eV per atom)

CuW3Br7
Space group Pbca (No. 61), 88 atoms in the conventional cell
Cell: a = 9.756 Å, b = 15.984 Å, c = 15.114 Å
Cu ×8 at 0.6256 0.7082 0.7140; neighbours 3 Br at 2.35–2.40 Å
W ×8 at 0.9986 0.0714 0.0971; neighbours 5 Br at 2.62 Å, 4 W at 2.62 Å
W ×8 at 0.3396 0.9498 0.4600; neighbours 5 Br at 2.61–2.63 Å, 4 W at 2.62 Å
W ×8 at 0.6030 0.9233 0.4362; neighbours 5 Br at 2.61–2.63 Å, 4 W at 2.62 Å
Br ×8 at 0.5552 0.3027 0.0077; neighbours 3 W at 2.61 Å
Br ×8 at 0.5002 0.3345 0.7612; neighbours 1 Cu at 2.39 Å, 1 W at 2.62 Å
Br ×8 at 0.4401 0.5558 0.8003; neighbours 3 W at 2.61 Å
Br ×8 at 0.1086 0.8799 0.4100; neighbours 1 Cu at 2.35 Å, 1 W at 2.63 Å
Br ×8 at 0.2354 0.4018 0.9268; neighbours 3 W at 2.63 Å
Br ×8 at 0.2389 0.5448 0.1202; neighbours 3 W at 2.61 Å
Br ×8 at 0.2497 0.6851 0.6510; neighbours 1 Cu at 2.40 Å, 1 W at 2.61 Å
Volume 294.6 Å³ per formula unit, formation energy -5.90 eV per formula unit

TmCoSn
Space group Pnma (No. 62), 12 atoms in the conventional cell
Cell: a = 7.106 Å, b = 4.477 Å, c = 7.343 Å
Tm ×4 at 0.4840 0.2500 0.2967; neighbours 6 Co at 2.89–3.56 Å, 6 Sn at 3.06–3.26 Å, 6 Tm at 3.62–4.48 Å
Co ×4 at 0.6557 0.2500 0.9401; neighbours 4 Sn at 2.58–2.63 Å, 6 Tm at 2.89–3.56 Å, 2 Co at 3.27 Å
Sn ×4 at 0.2913 0.2500 0.8939; neighbours 4 Co at 2.58–2.63 Å, 6 Tm at 3.06–3.26 Å
Volume 58.4 Å³ per formula unit, formation energy -1.83 eV per formula unit

KLiYbF5
Space group P2_1/c (No. 14), 32 atoms in the conventional cell
Cell: a = 6.353 Å, b = 11.619 Å, c = 6.196 Å, β = 113.70 °
K ×4 at 0.5536 0.6509 0.0402; neighbours 9 F at 2.60–3.04 Å
Li ×4 at 0.9400 0.2533 0.0379; neighbours 4 F at 1.83–1.96 Å
Yb ×4 at 0.8177 0.0020 0.1804; neighbours 8 F at 2.17–2.29 Å
F ×4 at 0.7752 0.1938 0.2221; neighbours 2 Li at 1.91–1.96 Å, 1 Yb at 2.27 Å, 2 K at 2.74–3.04 Å
F ×4 at 0.8346 0.4700 0.0486; neighbours 2 Yb at 2.20–2.26 Å, 2 K at 2.70–2.74 Å
F ×4 at 0.5446 0.4900 0.3269; neighbours 2 Yb at 2.18–2.29 Å, 2 K at 2.60–2.66 Å
F ×4 at 0.0364 0.1043 0.0354; neighbours 1 Li at 1.84 Å, 2 Yb at 2.27 Å, 1 K at 2.91 Å
F ×4 at 0.2085 0.3256 0.2198; neighbours 1 Li at 1.83 Å, 1 Yb at 2.17 Å, 2 K at 2.61–2.63 Å
Volume 104.7 Å³ per formula unit, formation energy -29.70 eV per formula unit